## Crystal structures (computed, machine-learned potential, ±0.07 eV/atom)

Be4CuIn
Space group F-43m (No. 216), 24 atoms in the conventional cell
Cell: a = 6.350 Å
Be ×16 at 0.8763 0.3763 0.1237
In ×4 at 0.0000 0.0000 0.0000
Cu ×4 at 0.7500 0.7500 0.2500
Volume 64.0 Å³ per formula unit, formation energy 0.114 eV/atom

KLiGd2Mo4O16
Space group C2/c (No. 15), 96 atoms in the conventional cell
Cell: a = 5.210 Å, b = 12.603 Å, c = 19.291 Å, β = 92.89 °
K ×4 at 0.5000 0.0331 0.2500
Li ×4 at 0.5000 0.3145 0.2500
Gd ×8 at 0.4992 0.1471 0.0326
Mo ×8 at 0.5134 0.4385 0.0933
Mo ×8 at 0.0067 0.2447 0.1496
O ×8 at 0.6574 0.3314 0.0437
O ×8 at 0.8636 0.3626 0.1738
O ×8 at 0.7587 0.4815 0.4622
O ×8 at 0.8266 0.2623 0.4317
O ×8 at 0.6172 0.4105 0.3282
O ×8 at 0.7245 0.4536 0.6033
O ×8 at 0.7534 0.1514 0.1343
O ×8 at 0.7695 0.2066 0.2854
Volume 316.2 Å³ per formula unit, formation energy -2.547 eV/atom

ErUN2
Space group P4/mmm (No. 123), 4 atoms in the conventional cell
Cell: a = 3.429 Å, c = 4.815 Å
Er ×1 at 0.0000 0.0000 0.5000
U ×1 at 0.5000 0.5000 0.0000
N ×1 at 0.5000 0.5000 0.5000
N ×1 at 0.0000 0.0000 0.0000
Volume 56.6 Å³ per formula unit, formation energy -1.731 eV/atom

TlBa2Cu2YO7
Space group Pmm2 (No. 25), 13 atoms in the conventional cell
Cell: a = 3.832 Å, b = 12.449 Å, c = 3.858 Å
Ba ×2 at 0.5000 0.2088 0.5045
Y ×1 at 0.5000 0.5000 0.5052
Tl ×1 at 0.0000 0.0000 0.0724
Cu ×2 at 0.0000 0.3710 0.0050
O ×2 at 0.0000 0.1658 0.9884
O ×2 at 0.0000 0.3857 0.5049
O ×2 at 0.5000 0.3862 0.0058
O ×1 at 0.5000 0.0000 0.4053
Volume 184.1 Å³ per formula unit, formation energy -2.157 eV/atom

LiCuPO4
Space group P2_1/c (No. 14), 28 atoms in the conventional cell
Cell: a = 5.506 Å, b = 5.715 Å, c = 10.422 Å, β = 107.32 °
Li ×4 at 0.2000 0.8415 0.9282
Cu ×4 at 0.7541 0.9041 0.6415
P ×4 at 0.6820 0.8178 0.3932
O ×4 at 0.4001 0.6930 0.8109
O ×4 at 0.1427 0.2306 0.6942
O ×4 at 0.7334 0.0568 0.4656
O ×4 at 0.7473 0.6469 0.5140
Volume 78.3 Å³ per formula unit, formation energy -2.075 eV/atom

Tb7Co6Sn23
Space group P-3m1 (No. 164), 36 atoms in the conventional cell
Cell: a = 9.604 Å, c = 9.815 Å
Tb ×1 at 0.0000 0.0000 0.0000
Tb ×6 at 0.0424 0.5212 0.6949
Co ×6 at 0.3375 0.1688 0.8001
Sn ×2 at 0.6667 0.3333 0.1127
Sn ×6 at 0.4388 0.2194 0.5441
Sn ×6 at 0.1168 0.2336 0.7237
Sn ×1 at 0.0000 0.0000 0.5000
Sn ×6 at 0.3474 0.0000 0.0000
Sn ×2 at 0.6667 0.3333 0.8190
Volume 784.0 Å³ per formula unit, formation energy -0.502 eV/atom